# Relaxed crystal structures (calculated, ±0.05 eV per atom)

### Rb2KGaI6
Space group Fm-3m (No. 225), 40 atoms in the conventional cell
Cell: a = 11.982 Å
K ×4; neighbours 6 I at 3.24 Å
Rb ×8; neighbours 12 I at 4.24 Å
Ga ×4; neighbours 6 I at 2.75 Å
I ×24; neighbours 1 Ga at 2.75 Å, 1 K at 3.24 Å, 4 Rb at 4.24 Å
Volume 430.1 Å³ per formula unit, formation energy -11.43 eV per formula unit

---

### PmPd2Cd
Space group Fm-3m (No. 225), 16 atoms in the conventional cell
Cell: a = 6.770 Å
Pm ×4; neighbours 8 Pd at 2.93 Å, 6 Cd at 3.38 Å, 12 Pm at 4.79 Å
Cd ×4; neighbours 8 Pd at 2.93 Å, 6 Pm at 3.38 Å
Pd ×8; neighbours 4 Pm at 2.93 Å, 4 Cd at 2.93 Å, 6 Pd at 3.38 Å
Volume 77.6 Å³ per formula unit, formation energy -2.90 eV per formula unit

---

### W3P
Space group I-42m (No. 121), 32 atoms in the conventional cell
Cell: a = 9.818 Å, c = 4.812 Å
P ×8; neighbours 10 W at 2.43–3.22 Å
W ×8; neighbours 2 P at 2.50 Å, 12 W at 2.61–3.16 Å
W ×8; neighbours 4 P at 2.48 Å, 11 W at 2.80–3.20 Å
W ×8; neighbours 4 P at 2.43–3.22 Å, 11 W at 2.78–3.20 Å
Volume 58.0 Å³ per formula unit, formation energy -0.50 eV per formula unit

---

### Ni3C
Space group R-3c (No. 167), 24 atoms in the conventional cell
Cell: a = 4.569 Å, c = 12.916 Å
Ni ×18; neighbours 2 C at 1.88 Å, 12 Ni at 2.59–2.66 Å
C ×6; neighbours 6 Ni at 1.88 Å
Volume 38.9 Å³ per formula unit, formation energy 0.21 eV per formula unit

---

### CaFe4P4O16
Space group P-1 (No. 2), 25 atoms in the conventional cell
Cell: a = 5.223 Å, b = 8.129 Å, c = 8.653 Å, α = 88.14 °, β = 89.35 °, γ = 74.05 °
Ca ×1; neighbours 6 O at 2.32–2.37 Å
Fe ×2; neighbours 5 O at 1.86–2.24 Å
Fe ×2; neighbours 5 O at 1.93–2.16 Å
P ×2; neighbours 4 O at 1.52–1.56 Å
P ×2; neighbours 4 O at 1.52–1.55 Å
O ×2; neighbours 1 P at 1.56 Å, 2 Fe at 1.97–2.24 Å
O ×2; neighbours 1 P at 1.54 Å, 1 Fe at 2.16 Å, 1 Ca at 2.33 Å
O ×2; neighbours 1 P at 1.53 Å, 1 Fe at 2.07 Å, 1 Ca at 2.32 Å
O ×2; neighbours 1 P at 1.55 Å, 1 Fe at 1.93 Å, 1 Ca at 2.37 Å
O ×2; neighbours 1 P at 1.53 Å, 1 Fe at 1.93 Å
O ×2; neighbours 1 P at 1.52 Å, 1 Fe at 1.86 Å
O ×2; neighbours 1 P at 1.52 Å, 1 Fe at 1.89 Å
O ×2; neighbours 1 P at 1.53 Å, 2 Fe at 2.06–2.15 Å
Volume 353.1 Å³ per formula unit, formation energy -57.32 eV per formula unit

---

### Tb2B2C3
Space group Cmmm (No. 65), 14 atoms in the conventional cell
Cell: a = 3.359 Å, b = 13.191 Å, c = 3.701 Å
Tb ×4; neighbours 8 C at 2.54–3.08 Å, 6 B at 2.67–2.72 Å, 7 Tb at 3.36–3.70 Å
B ×4; neighbours 1 C at 1.54 Å, 2 B at 1.88 Å, 6 Tb at 2.67–2.72 Å
C ×4; neighbours 1 C at 1.33 Å, 1 B at 1.54 Å, 4 Tb at 2.54 Å
C ×2; neighbours 2 C at 1.33 Å, 8 Tb at 3.08 Å
Volume 82.0 Å³ per formula unit, formation energy -2.63 eV per formula unit

---

### BaIn2
Space group Imma (No. 74), 12 atoms in the conventional cell
Cell: a = 5.197 Å, b = 8.440 Å, c = 8.492 Å
Ba ×4; neighbours 12 In at 3.51–3.85 Å, 6 Ba at 4.30–5.20 Å
In ×8; neighbours 4 In at 2.96–3.08 Å, 6 Ba at 3.51–3.85 Å
Volume 93.1 Å³ per formula unit, formation energy -1.85 eV per formula unit

---

### CrN2
Space group P1 (No. 1), 12 atoms in the conventional cell
Cell: a = 5.424 Å, b = 5.436 Å, c = 5.809 Å, α = 106.13 °, β = 95.61 °, γ = 91.63 °
Cr ×1; neighbours 5 N at 1.63–1.99 Å
Cr ×1; neighbours 5 N at 1.63–2.10 Å
Cr ×1; neighbours 4 N at 1.67–1.87 Å
Cr ×1; neighbours 5 N at 1.63–2.02 Å
N ×1; neighbours 1 N at 1.23 Å, 2 Cr at 1.87–2.02 Å
N ×1; neighbours 1 N at 1.23 Å, 2 Cr at 1.86–2.10 Å
N ×1; neighbours 2 Cr at 1.63–1.87 Å
N ×1; neighbours 2 Cr at 1.63–1.81 Å
N ×1; neighbours 2 Cr at 1.63–1.91 Å
N ×1; neighbours 3 Cr at 1.67–2.00 Å
N ×1; neighbours 3 Cr at 1.85–1.97 Å
N ×1; neighbours 3 Cr at 1.69–1.99 Å
Volume 40.9 Å³ per formula unit, formation energy 1.02 eV per formula unit